Crystal structures (calculated, from a machine-learned potential, ±1.2 kcal/mol per atom)

Fe3NbV2P6O24
Space group R3 (No. 146), 108 atoms in the conventional cell
Cell: a = 8.563 Å, c = 20.607 Å
Nb ×3 at 0.6667 0.3333 0.4775; neighbours 6 O at 1.89–2.04 Å
V ×3 at 0.6667 0.3333 0.3312; neighbours 6 O at 2.13–2.21 Å
V ×3 at 0.6667 0.3333 0.8323; neighbours 6 O at 2.15 Å
Fe ×3 at 0.6667 0.3333 0.9768; neighbours 6 O at 1.92–2.08 Å
Fe ×3 at 0.6667 0.3333 0.1875; neighbours 6 O at 1.91–2.07 Å
Fe ×3 at 0.6667 0.3333 0.6901; neighbours 6 O at 1.93–2.05 Å
P ×9 at 0.3337 0.9660 0.9194; neighbours 4 O at 1.50–1.58 Å
P ×9 at 0.7098 0.0034 0.7494; neighbours 4 O at 1.50–1.58 Å
O ×9 at 0.4666 0.1396 0.6448; neighbours 1 P at 1.50 Å, 1 Fe at 1.93 Å
O ×9 at 0.1672 0.9868 0.9237; neighbours 1 P at 1.53 Å, 1 Fe at 2.07 Å, 1 V at 2.13 Å
O ×9 at 0.6557 0.5168 0.5249; neighbours 1 P at 1.58 Å, 1 Nb at 1.89 Å
O ×9 at 0.5029 0.1475 0.9070; neighbours 1 P at 1.53 Å, 1 Fe at 2.08 Å, 1 V at 2.15 Å
O ×9 at 0.4640 0.3192 0.1434; neighbours 1 P at 1.50 Å, 1 Fe at 1.91 Å
O ×9 at 0.5125 0.8352 0.7435; neighbours 1 P at 1.58 Å, 1 Nb at 2.04 Å, 1 V at 2.21 Å
O ×9 at 0.6867 0.1687 0.7576; neighbours 1 P at 1.53 Å, 1 Fe at 2.05 Å, 1 V at 2.15 Å
O ×9 at 0.6668 0.1358 0.0212; neighbours 1 P at 1.50 Å, 1 Fe at 1.92 Å
Volume 436.2 Å³ per formula unit, formation energy -1988 kcal/mol
Same arrangement of atoms: CrFe3Sn2P6O24, Ni3Cr2TiP6O24, Co2MnTi3P6O24, Mn2CrTi3P6O24

K2Mg2Be3F12
Space group P2_13 (No. 198), 76 atoms in the conventional cell
Cell: a = 9.818 Å
K ×4 at 0.7036 0.7964 0.2036; neighbours 9 F at 2.77–3.14 Å
K ×4 at 0.9356 0.5644 0.4356; neighbours 15 F at 2.85–3.43 Å
Mg ×4 at 0.1473 0.3527 0.6473; neighbours 6 F at 1.97 Å
Mg ×4 at 0.4152 0.0848 0.9152; neighbours 6 F at 1.95–1.96 Å
Be ×12 at 0.6266 0.4595 0.2715; neighbours 4 F at 1.52–1.55 Å
F ×12 at 0.4194 0.6530 0.4990; neighbours 1 Be at 1.52 Å, 1 Mg at 1.95 Å, 1 K at 2.85 Å
F ×12 at 0.4240 0.8115 0.2379; neighbours 1 Be at 1.54 Å, 1 Mg at 1.97 Å, 2 K at 2.77–3.43 Å
F ×12 at 0.9781 0.4463 0.7008; neighbours 1 Be at 1.55 Å, 1 Mg at 1.97 Å, 2 K at 2.88–2.98 Å
F ×12 at 0.7593 0.4815 0.1910; neighbours 1 Be at 1.54 Å, 1 Mg at 1.96 Å, 3 K at 3.07–3.19 Å
Volume 236.6 Å³ per formula unit, formation energy -1585 kcal/mol
Same arrangement of atoms: Rb2Be3Mn2F12, K2Be3Ni2F12, K2Mn2S3O12, Ba2Zr2Si3O12

RbH3PO4
Space group P2_1/c (No. 14), 72 atoms in the conventional cell
Cell: a = 14.682 Å, b = 9.095 Å, c = 6.780 Å, β = 98.64 °
Rb ×4 at 0.3678 0.8441 0.3839; neighbours 8 O at 2.92–3.10 Å
Rb ×4 at 0.1811 0.3839 0.5873; neighbours 9 O at 2.91–3.57 Å
P ×4 at 0.0108 0.5498 0.1479; neighbours 3 O at 1.50–1.58 Å, 1 P at 2.18 Å
P ×4 at 0.4417 0.4337 0.4340; neighbours 3 O at 1.50–1.59 Å, 1 P at 2.17 Å
H ×4 at 0.9947 0.3398 0.3060; neighbours 1 O at 1.01 Å
H ×4 at 0.4224 0.3175 0.7073; neighbours 1 O at 1.01 Å
H ×4 at 0.1916 0.4605 0.0664; neighbours 1 O at 0.97 Å
H ×4 at 0.2950 0.4417 0.1230; neighbours 1 O at 0.98 Å
H ×4 at 0.1739 0.8269 0.9271; neighbours 1 O at 0.97 Å
H ×4 at 0.1756 0.7152 0.0979; neighbours 1 O at 0.97 Å
O ×4 at 0.1135 0.5618 0.2151; neighbours 1 P at 1.51 Å, 1 Rb at 3.04 Å
O ×4 at 0.9559 0.6897 0.1430; neighbours 1 P at 1.50 Å, 2 Rb at 2.94–2.99 Å
O ×4 at 0.9642 0.4385 0.2805; neighbours 1 H at 1.01 Å, 1 P at 1.58 Å, 2 Rb at 2.92–3.57 Å
O ×4 at 0.3783 0.5278 0.2928; neighbours 1 P at 1.50 Å, 2 Rb at 2.95–2.99 Å
O ×4 at 0.4802 0.2962 0.3538; neighbours 1 P at 1.51 Å, 2 Rb at 2.93–2.98 Å
O ×4 at 0.3899 0.3956 0.6181; neighbours 1 H at 1.01 Å, 1 P at 1.59 Å, 2 Rb at 3.02–3.04 Å
O ×4 at 0.2438 0.4125 0.0209; neighbours 2 H at 0.97 Å, 3 Rb at 2.91–3.10 Å
O ×4 at 0.2133 0.7883 0.0437; neighbours 2 H at 0.97 Å, 3 Rb at 2.92–3.04 Å
Volume 111.9 Å³ per formula unit, formation energy -368 kcal/mol

ZnW2O7
Space group P2_1 (No. 4), 20 atoms in the conventional cell
Cell: a = 5.352 Å, b = 5.496 Å, c = 9.191 Å, β = 106.73 °
Zn ×2 at 0.3181 0.0240 0.0121; neighbours 4 O at 1.89–2.07 Å
W ×2 at 0.7332 0.8364 0.3066; neighbours 6 O at 1.76–2.19 Å
W ×2 at 0.2159 0.3334 0.2854; neighbours 6 O at 1.76–2.14 Å
O ×2 at 0.6207 0.5584 0.7559; neighbours 2 W at 1.84–2.19 Å, 1 Zn at 2.07 Å
O ×2 at 0.3723 0.3174 0.9095; neighbours 1 W at 1.91 Å, 2 Zn at 1.93–1.97 Å
O ×2 at 0.5499 0.0503 0.7291; neighbours 2 W at 1.76–2.14 Å
O ×2 at 0.0801 0.6065 0.6706; neighbours 2 W at 1.77–2.14 Å
O ×2 at 0.0122 0.8589 0.9004; neighbours 1 W at 1.80 Å, 1 Zn at 1.89 Å
O ×2 at 0.6690 0.8254 0.4973; neighbours 2 W at 1.88–1.91 Å
O ×2 at 0.9784 0.6141 0.3336; neighbours 2 W at 1.76–2.13 Å
Volume 129.5 Å³ per formula unit, formation energy -488 kcal/mol

CeAuSb2
Space group P4/nmm (No. 129), 8 atoms in the conventional cell, origin choice 2
Cell: a = 4.378 Å, c = 10.186 Å
Ce ×2 at 0.2500 0.2500 0.7550; neighbours 8 Sb at 3.19–3.32 Å, 4 Au at 3.40 Å, 4 Ce at 4.38 Å
Sb ×2 at 0.7500 0.2500 0.0000; neighbours 4 Sb at 3.10 Å, 4 Ce at 3.32 Å
Sb ×2 at 0.2500 0.2500 0.3224; neighbours 4 Au at 2.84 Å, 4 Ce at 3.19 Å
Au ×2 at 0.7500 0.2500 0.5000; neighbours 4 Sb at 2.84 Å, 4 Au at 3.10 Å, 4 Ce at 3.40 Å
Volume 97.6 Å³ per formula unit, formation energy -79 kcal/mol
Same arrangement of atoms: UCuAs2, UPdAs2, LuZnSn2, LuCuSb2

BaCdAs2O7
Space group P-1 (No. 2), 22 atoms in the conventional cell
Cell: a = 5.802 Å, b = 7.262 Å, c = 7.668 Å, α = 100.23 °, β = 90.78 °, γ = 97.57 °
Ba ×2 at 0.6977 0.2757 0.9304; neighbours 9 O at 2.64–3.02 Å
Cd ×2 at 0.3136 0.8371 0.6028; neighbours 6 O at 2.22–2.48 Å
As ×2 at 0.8162 0.7786 0.8165; neighbours 4 O at 1.66–1.75 Å
As ×2 at 0.7897 0.6685 0.3999; neighbours 4 O at 1.65–1.76 Å
O ×2 at 0.9416 0.2288 0.6252; neighbours 1 As at 1.67 Å, 1 Cd at 2.22 Å, 1 Ba at 2.74 Å
O ×2 at 0.7886 0.6473 0.9731; neighbours 1 As at 1.66 Å, 3 Ba at 2.64–3.02 Å
O ×2 at 0.7855 0.6174 0.6155; neighbours 2 As at 1.75 Å
O ×2 at 0.5962 0.9060 0.8183; neighbours 1 As at 1.67 Å, 1 Cd at 2.26 Å, 2 Ba at 2.65–2.96 Å
O ×2 at 0.5922 0.8186 0.3911; neighbours 1 As at 1.69 Å, 2 Cd at 2.31–2.48 Å, 1 Ba at 2.89 Å
O ×2 at 0.2871 0.5447 0.7197; neighbours 1 As at 1.65 Å, 1 Cd at 2.44 Å, 1 Ba at 2.76 Å
O ×2 at 0.0793 0.9036 0.8259; neighbours 1 As at 1.66 Å, 1 Cd at 2.23 Å, 1 Ba at 2.85 Å
Volume 157.5 Å³ per formula unit, formation energy -509 kcal/mol

Na2P2S2O7
Space group P-1 (No. 2), 52 atoms in the conventional cell
Cell: a = 7.991 Å, b = 9.470 Å, c = 11.992 Å, α = 82.61 °, β = 87.32 °, γ = 65.33 °
Na ×2 at 0.7137 0.5689 0.1976; neighbours 6 O at 2.32–3.02 Å
Na ×2 at 0.3071 0.5651 0.0933; neighbours 4 O at 2.26–2.53 Å, 1 S at 3.08 Å
Na ×2 at 0.4300 0.6940 0.3883; neighbours 4 O at 2.31–2.80 Å, 1 S at 2.95 Å
Na ×2 at 0.0833 0.1392 0.7649; neighbours 5 O at 2.27–2.92 Å, 1 S at 2.96 Å
P ×2 at 0.5575 0.0321 0.8415; neighbours 3 O at 1.48–1.60 Å, 1 S at 2.03 Å
P ×2 at 0.5694 0.1941 0.0388; neighbours 3 O at 1.49–1.62 Å, 1 S at 1.94 Å
P ×2 at 0.8623 0.5040 0.6623; neighbours 3 O at 1.49–1.59 Å, 1 S at 2.04 Å
P ×2 at 0.8826 0.3788 0.4437; neighbours 3 O at 1.49–1.64 Å, 1 S at 1.91 Å
S ×2 at 0.2090 0.8225 0.8908; neighbours 1 P at 1.94 Å, 2 Na at 2.96–3.08 Å
S ×2 at 0.2261 0.0149 0.2657; neighbours 1 O at 1.60 Å, 1 P at 2.03 Å
S ×2 at 0.8486 0.1919 0.4356; neighbours 1 P at 1.91 Å, 1 Na at 2.95 Å
S ×2 at 0.5816 0.6144 0.6668; neighbours 1 O at 1.60 Å, 1 P at 2.04 Å
O ×2 at 0.5569 0.6495 0.0177; neighbours 1 P at 1.49 Å, 3 Na at 2.41–2.53 Å
O ×2 at 0.5543 0.8656 0.8734; neighbours 2 P at 1.58–1.62 Å
O ×2 at 0.3720 0.9376 0.0454; neighbours 2 P at 1.60 Å
O ×2 at 0.6250 0.8415 0.1926; neighbours 1 P at 1.48 Å, 2 Na at 2.37–2.49 Å
O ×2 at 0.9500 0.4167 0.7714; neighbours 1 P at 1.49 Å, 3 Na at 2.40–2.79 Å
O ×2 at 0.2534 0.4626 0.6014; neighbours 1 P at 1.49 Å, 2 Na at 2.34–2.40 Å
O ×2 at 0.9191 0.6406 0.6134; neighbours 2 P at 1.58–1.64 Å
O ×2 at 0.9343 0.3796 0.5738; neighbours 2 P at 1.59–1.63 Å, 1 Na at 2.92 Å
O ×2 at 0.8039 0.1414 0.7345; neighbours 1 S at 1.60 Å, 2 Na at 2.27–2.31 Å
O ×2 at 0.5368 0.4842 0.7439; neighbours 1 S at 1.60 Å, 3 Na at 2.26–2.39 Å
O ×2 at 0.9436 0.6393 0.9175; neighbours 1 O at 1.21 Å, 1 Na at 3.02 Å
O ×2 at 0.6179 0.8592 0.4581; neighbours 1 O at 1.20 Å, 1 Na at 2.80 Å
O ×2 at 0.7094 0.9260 0.4170; neighbours 1 O at 1.20 Å, 1 Na at 2.65 Å
O ×2 at 0.0932 0.2943 0.9995; neighbours 1 O at 1.21 Å
Volume 204.5 Å³ per formula unit, formation energy -443 kcal/mol

Pm2CdPb
Space group Fm-3m (No. 225), 16 atoms in the conventional cell
Cell: a = 7.598 Å
Pm ×8 at 0.7500 0.2500 0.2500; neighbours 4 Pb at 3.29 Å, 4 Cd at 3.29 Å, 6 Pm at 3.80 Å
Cd ×4 at 0.5000 0.0000 0.0000; neighbours 8 Pm at 3.29 Å
Pb ×4 at 0.5000 0.0000 0.5000; neighbours 8 Pm at 3.29 Å
Volume 109.6 Å³ per formula unit, formation energy -51 kcal/mol
Same arrangement of atoms: LiBePd2, Yb2CdTl, Ba2CdHg, Ac2ZnSi